# Relaxed crystal structures (calculated, ±0.03 eV per atom)

### Li2CoV3O8
Space group P1 (No. 1), 28 atoms in the conventional cell
Cell: a = 5.670 Å, b = 5.780 Å, c = 9.991 Å, α = 90.33 °, β = 105.95 °, γ = 118.71 °
Li ×1 at 0.1217 0.3233 0.4381
Li ×1 at 0.1271 0.8164 0.9388
Li ×1 at 0.8732 0.1821 0.0599
Li ×1 at 0.8799 0.6822 0.5578
V ×1 at 0.5248 0.9909 0.5073
V ×1 at 0.4748 0.2466 0.2593
V ×1 at 0.9980 0.7527 0.2477
V ×1 at 0.5185 0.4914 0.0057
V ×1 at 0.4899 0.7433 0.7527
V ×1 at 0.0076 0.2618 0.7559
Co ×1 at 0.4982 0.2483 0.7471
Co ×1 at 0.4991 0.7551 0.2467
O ×1 at 0.7286 0.3824 0.1276
O ×1 at 0.7425 0.8903 0.6272
O ×1 at 0.2683 0.1204 0.3745
O ×1 at 0.2591 0.6015 0.8759
O ×1 at 0.2698 0.1589 0.8713
O ×1 at 0.2728 0.6678 0.3717
O ×1 at 0.2454 0.3668 0.6426
O ×1 at 0.2689 0.8955 0.1422
O ×1 at 0.7094 0.5932 0.8648
O ×1 at 0.7096 0.1017 0.3634
O ×1 at 0.2913 0.9012 0.6309
O ×1 at 0.2877 0.4046 0.1344
O ×1 at 0.7454 0.1246 0.8537
O ×1 at 0.7264 0.6136 0.3532
O ×1 at 0.7332 0.3424 0.6261
O ×1 at 0.7288 0.8413 0.1236
Volume 136.2 Å³ per formula unit, formation energy -32.03 eV per formula unit

### MgNiMn5O12
Space group Cm (No. 8), 38 atoms in the conventional cell
Cell: a = 4.972 Å, b = 8.489 Å, c = 9.504 Å, β = 100.99 °
Mg ×2 at 0.4068 0.0000 0.2430
Mn ×4 at 0.5041 0.6669 0.5073
Mn ×4 at 0.5037 0.8342 0.9853
Mn ×2 at 0.5128 0.0000 0.5304
Ni ×2 at 0.5006 0.5000 0.9862
O ×4 at 0.2129 0.1614 0.0955
O ×4 at 0.7973 0.1670 0.8875
O ×4 at 0.6240 0.8425 0.4041
O ×4 at 0.3694 0.8272 0.6140
O ×2 at 0.6771 0.0000 0.1048
O ×2 at 0.8881 0.0000 0.6142
O ×2 at 0.3252 0.0000 0.8805
O ×2 at 0.1528 0.0000 0.4037
Volume 196.9 Å³ per formula unit, formation energy -34.78 eV per formula unit

* * *

# Relaxed crystal structures (±5 kJ/mol per atom)

YCo2B2
Space group I4/mmm (No. 139), 10 atoms in the conventional cell
Cell: a = 3.553 Å, c = 9.315 Å
Y ×2 at 0.5000 0.5000 0.5000; neighbours 10 B at 2.87–3.27 Å, 8 Co at 2.93 Å, 4 Y at 3.55 Å
Co ×4 at 0.5000 0.0000 0.7500; neighbours 4 B at 2.01 Å, 4 Co at 2.51 Å, 4 Y at 2.93 Å
B ×4 at 0.0000 0.0000 0.6484; neighbours 4 Co at 2.01 Å, 5 Y at 2.87–3.27 Å
Volume 58.8 Å³ per formula unit, formation energy -261 kJ/mol

---

PbBi2Te4
Space group R-3m (No. 166), 21 atoms in the conventional cell
Cell: a = 4.422 Å, c = 41.375 Å
Bi ×6 at 0.3333 0.6667 0.2385; neighbours 6 Te at 3.06–3.25 Å
Te ×6 at 0.6667 0.3333 0.1975; neighbours 3 Bi at 3.06 Å
Te ×6 at 0.6667 0.3333 0.0464; neighbours 3 Pb at 3.19 Å, 3 Bi at 3.25 Å
Pb ×3 at 0.6667 0.3333 0.3333; neighbours 6 Te at 3.19 Å
Volume 233.5 Å³ per formula unit, formation energy -150 kJ/mol
Same arrangement of atoms: PbBi2Se4, GeBi2Te4, SnBi2Te4, PbSb2Te4

---

Cs2NiH12S2O14
Space group P2_1/c (No. 14), 62 atoms in the conventional cell
Cell: a = 6.733 Å, b = 12.896 Å, c = 8.672 Å, β = 105.36 °
Cs ×4 at 0.6053 0.1638 0.3181; neighbours 10 O at 2.96–3.94 Å
Ni ×2 at 0.0000 0.5000 0.5000; neighbours 6 O at 2.04–2.07 Å
H ×4 at 0.6799 0.4264 0.2836; neighbours 1 O at 0.98 Å
H ×4 at 0.8845 0.4007 0.2343; neighbours 1 O at 0.97 Å
H ×4 at 0.0431 0.4091 0.7713; neighbours 1 O at 0.98 Å
H ×4 at 0.9676 0.3312 0.6218; neighbours 1 O at 1.02 Å
H ×4 at 0.7012 0.5873 0.5943; neighbours 1 O at 0.98 Å
H ×4 at 0.8219 0.6659 0.5102; neighbours 1 O at 0.99 Å
S ×4 at 0.3108 0.3749 0.0911; neighbours 3 O at 1.48–1.64 Å
O ×4 at 0.0051 0.2615 0.0209; neighbours 1 O at 1.48 Å, 1 Cs at 2.96 Å
O ×4 at 0.2337 0.4489 0.9586; neighbours 1 S at 1.48 Å, 2 Cs at 3.39 Å
O ×4 at 0.4114 0.4332 0.2419; neighbours 1 S at 1.51 Å, 2 Cs at 3.02–3.71 Å
O ×4 at 0.1098 0.3343 0.1479; neighbours 1 O at 1.48 Å, 1 S at 1.64 Å, 2 Cs at 3.82–3.94 Å
O ×4 at 0.8240 0.4050 0.3238; neighbours 2 H at 0.97 Å, 1 Ni at 2.07 Å, 1 Cs at 3.44 Å
O ×4 at 0.9429 0.4013 0.6676; neighbours 2 H at 0.98–1.02 Å, 1 Ni at 2.04 Å, 1 Cs at 3.02 Å
O ×4 at 0.7546 0.5970 0.5009; neighbours 2 H at 0.98 Å, 1 Ni at 2.07 Å, 1 Cs at 3.27 Å
Volume 363.1 Å³ per formula unit, formation energy -3483 kJ/mol

---

Li2CoSiO4
Space group P2_1/c (No. 14), 32 atoms in the conventional cell
Cell: a = 6.254 Å, b = 4.940 Å, c = 10.686 Å, β = 90.89 °
Li ×4 at 0.9990 0.8080 0.0852; neighbours 4 O at 1.92–1.99 Å
Li ×4 at 0.2305 0.3048 0.1704; neighbours 4 O at 1.91–2.14 Å
Co ×4 at 0.5079 0.2954 0.4065; neighbours 4 O at 1.92–2.05 Å
Si ×4 at 0.2410 0.8102 0.3368; neighbours 4 O at 1.60–1.67 Å
O ×4 at 0.0346 0.7014 0.4072; neighbours 1 Si at 1.60 Å, 3 Li at 1.91–1.96 Å
O ×4 at 0.2498 0.1412 0.3373; neighbours 1 Si at 1.64 Å, 1 Co at 1.92 Å, 2 Li at 1.96 Å
O ×4 at 0.2472 0.7004 0.1922; neighbours 1 Si at 1.64 Å, 1 Co at 1.93 Å, 2 Li at 1.97 Å
O ×4 at 0.4669 0.7066 0.4074; neighbours 1 Si at 1.67 Å, 2 Co at 1.99–2.05 Å, 1 Li at 2.14 Å
Volume 82.5 Å³ per formula unit, formation energy -1900 kJ/mol

---

Ba4Cu6Nd2O13
Space group Fmmm (No. 69), 100 atoms in the conventional cell
Cell: a = 7.703 Å, b = 7.853 Å, c = 23.528 Å
Ba ×16 at 0.7420 0.0000 0.9047; neighbours 9 O at 2.71–2.95 Å
Nd ×8 at 0.2500 0.5000 0.7500; neighbours 8 O at 2.42–2.46 Å
Cu ×16 at 0.5000 0.2517 0.8225; neighbours 5 O at 1.94–2.39 Å
Cu ×8 at 0.5000 0.7610 0.0000; neighbours 3 O at 1.81–1.88 Å
O ×16 at 0.5000 0.2732 0.9238; neighbours 2 Cu at 1.81–2.39 Å, 4 Ba at 2.71–2.88 Å
O ×16 at 0.2500 0.7500 0.8133; neighbours 2 Cu at 1.94 Å, 2 Nd at 2.46 Å, 2 Ba at 2.91 Å
O ×8 at 0.5000 0.0000 0.8152; neighbours 2 Cu at 1.98 Å, 2 Nd at 2.46 Å, 2 Ba at 2.81 Å
O ×8 at 0.0000 0.0000 0.8123; neighbours 2 Cu at 1.96 Å, 2 Nd at 2.42 Å, 2 Ba at 2.95 Å
O ×4 at 0.0000 0.0000 0.5000; neighbours 2 Cu at 1.88 Å, 4 Ba at 2.92 Å
Volume 355.8 Å³ per formula unit, formation energy -5136 kJ/mol

---

Na5Y3TaSiP5O24
Space group P1 (No. 1), 117 atoms in the conventional cell
Cell: a = 9.011 Å, b = 9.051 Å, c = 22.624 Å, α = 90.32 °, β = 90.13 °, γ = 119.77 °
Na: neighbours 5 to 9 O at 2.24–3.04 Å
Y: neighbours 6 to 7 O at 2.12–2.53 Å
Ta: neighbours 6 O at 1.88–2.06 Å
Si: neighbours 4 O at 1.58–1.68 Å
P: neighbours 4 O at 1.49–1.59 Å
O: neighbours 0 to 1 P at 1.49–1.59 Å, 0 to 2 Y at 2.12–2.53 Å, 0 to 3 Na at 2.24–3.04 Å, 0 to 1 Si at 1.58–1.68 Å, 0 to 1 Ta at 1.88–2.06 Å
Volume 533.9 Å³ per formula unit, formation energy -11268 kJ/mol

---

GeTe
Space group Ibam (No. 72), 16 atoms in the conventional cell
Cell: a = 10.685 Å, b = 12.864 Å, c = 3.996 Å
Ge ×8 at 0.8947 0.7369 0.5000; neighbours 3 Te at 2.75–2.82 Å
Te ×8 at 0.3328 0.3740 0.5000; neighbours 3 Ge at 2.75–2.82 Å
Volume 68.7 Å³ per formula unit, formation energy 21 kJ/mol

---

Li2TeO4
Space group P4_122 (No. 91), 28 atoms in the conventional cell
Cell: a = 6.013 Å, c = 8.235 Å
Li ×4 at 0.7451 0.7451 0.8750; neighbours 4 O at 1.94–2.02 Å
Li ×4 at 0.7069 0.5000 0.2500; neighbours 6 O at 1.93–2.34 Å
Te ×4 at 0.0000 0.7307 0.5000; neighbours 6 O at 1.83–2.02 Å
O ×8 at 0.2235 0.9807 0.5160; neighbours 2 Te at 1.95–2.02 Å, 2 Li at 2.02–2.34 Å
O ×8 at 0.2314 0.4681 0.0058; neighbours 1 Te at 1.83 Å, 3 Li at 1.93–2.15 Å
Volume 74.4 Å³ per formula unit, formation energy -1190 kJ/mol
Same arrangement of atoms: Li2VF4, Mg2TiO4